# Crystal structures (computed, ±3 kJ/mol per atom)

### Ho3Si3O10F
Space group P2_1/c (No. 14), 68 atoms in the conventional cell
Cell: a = 7.304 Å, b = 11.100 Å, c = 11.888 Å, β = 120.36 °
Ho ×4; neighbours 1 F at 2.23 Å, 6 O at 2.28–2.57 Å
Ho ×4; neighbours 6 O at 2.21–2.43 Å, 1 F at 2.36 Å
Ho ×4; neighbours 7 O at 2.24–2.92 Å, 1 F at 2.27 Å
Si ×4; neighbours 4 O at 1.61–1.66 Å
Si ×4; neighbours 4 O at 1.61–1.65 Å
Si ×4; neighbours 4 O at 1.61–1.66 Å
O ×4; neighbours 1 Si at 1.62 Å, 2 Ho at 2.25 Å
O ×4; neighbours 1 Si at 1.63 Å, 2 Ho at 2.28–2.33 Å
O ×4; neighbours 1 Si at 1.61 Å, 2 Ho at 2.29–2.34 Å
O ×4; neighbours 2 Si at 1.64–1.66 Å, 1 Ho at 2.69 Å
O ×4; neighbours 1 Si at 1.61 Å, 2 Ho at 2.24–2.31 Å
O ×4; neighbours 1 Si at 1.61 Å, 2 Ho at 2.23–2.38 Å
O ×4; neighbours 1 Si at 1.61 Å, 2 Ho at 2.21–2.36 Å
O ×4; neighbours 2 Si at 1.65 Å, 1 Ho at 2.92 Å
O ×4; neighbours 1 Si at 1.63 Å, 3 Ho at 2.28–2.57 Å
O ×4; neighbours 1 Si at 1.61 Å, 2 Ho at 2.24 Å
F ×4; neighbours 3 Ho at 2.23–2.36 Å
Volume 207.9 Å³ per formula unit, formation energy -6004 kJ/mol

### HoPtF7
Space group P2_1/c (No. 14), 36 atoms in the conventional cell
Cell: a = 8.763 Å, b = 5.413 Å, c = 11.796 Å, β = 117.90 °
Ho ×4; neighbours 8 F at 2.16–2.35 Å
Pt ×4; neighbours 6 F at 1.92 Å
F ×4; neighbours 1 Pt at 1.93 Å, 1 Ho at 2.35 Å
F ×4; neighbours 1 Pt at 1.93 Å, 1 Ho at 2.26 Å
F ×4; neighbours 1 Pt at 1.93 Å, 1 Ho at 2.27 Å
F ×4; neighbours 1 Pt at 1.92 Å, 1 Ho at 2.33 Å
F ×4; neighbours 1 Pt at 1.92 Å, 1 Ho at 2.29 Å
F ×4; neighbours 1 Pt at 1.92 Å, 1 Ho at 2.23 Å
F ×4; neighbours 2 Ho at 2.16–2.18 Å
Volume 123.6 Å³ per formula unit, formation energy -2372 kJ/mol

### Ho2S2F
Space group I4/mmm (No. 139), 10 atoms in the conventional cell
Cell: a = 3.842 Å, c = 14.476 Å
Ho ×4; neighbours 1 F at 2.16 Å, 5 S at 2.72–2.80 Å
S ×4; neighbours 5 Ho at 2.72–2.80 Å
F ×2; neighbours 2 Ho at 2.16 Å
Volume 106.8 Å³ per formula unit, formation energy -1358 kJ/mol

### HoSF
Space group P4/nmm (No. 129), 6 atoms in the conventional cell
Cell: a = 3.745 Å, c = 6.765 Å
Ho ×2; neighbours 4 F at 2.43 Å, 5 S at 2.78–2.81 Å
S ×2; neighbours 5 Ho at 2.78–2.81 Å
F ×2; neighbours 4 Ho at 2.43 Å
Volume 47.4 Å³ per formula unit, formation energy -958 kJ/mol

### HoSeF
Space group Pnma (No. 62), 12 atoms in the conventional cell
Cell: a = 9.855 Å, b = 4.084 Å, c = 6.283 Å
Ho ×4; neighbours 3 F at 2.28–2.33 Å, 4 Se at 2.80–2.90 Å
Se ×4; neighbours 4 Ho at 2.80–2.90 Å
F ×4; neighbours 3 Ho at 2.28–2.33 Å
Volume 63.2 Å³ per formula unit, formation energy -914 kJ/mol

### HoZrF7
Space group P2_1 (No. 4), 18 atoms in the conventional cell
Cell: a = 6.007 Å, b = 5.744 Å, c = 8.177 Å, β = 102.91 °
Ho ×2; neighbours 8 F at 2.17–2.36 Å
Zr ×2; neighbours 6 F at 2.00–2.02 Å
F ×2; neighbours 2 Ho at 2.17–2.20 Å
F ×2; neighbours 1 Zr at 2.01 Å, 1 Ho at 2.23 Å
F ×2; neighbours 1 Zr at 2.02 Å, 1 Ho at 2.26 Å
F ×2; neighbours 1 Zr at 2.00 Å, 1 Ho at 2.32 Å
F ×2; neighbours 1 Zr at 2.00 Å, 1 Ho at 2.30 Å
F ×2; neighbours 1 Zr at 2.00 Å, 1 Ho at 2.36 Å
F ×2; neighbours 1 Zr at 2.01 Å, 1 Ho at 2.28 Å
Volume 137.5 Å³ per formula unit, formation energy -3612 kJ/mol

* * *

# Crystal structures (±0.7 kcal/mol per atom)

IF7
Space group Aea2 (No. 41), 32 atoms in the conventional cell
Cell: a = 8.858 Å, b = 8.604 Å, c = 6.026 Å
I ×4 at 0.5000 0.5000 0.8666
F ×8 at 0.6078 0.3265 0.7749
F ×8 at 0.0930 0.5843 0.6156
F ×8 at 0.1634 0.3751 0.3607
F ×4 at 0.5000 0.5000 0.5590
Volume 114.8 Å³ per formula unit, formation energy -240 kcal/mol

IF7
Space group Aea2 (No. 41), 32 atoms in the conventional cell
Cell: a = 8.868 Å, b = 8.555 Å, c = 6.018 Å
I ×4 at 0.5000 0.0000 0.3667
F ×8 at 0.6081 0.1742 0.2753
F ×8 at 0.0937 0.9164 0.1158
F ×8 at 0.1626 0.1262 0.8603
F ×4 at 0.5000 0.0000 0.0587
Volume 114.1 Å³ per formula unit, formation energy -240 kcal/mol

IF3
Space group Pnma (No. 62), 16 atoms in the conventional cell
Cell: a = 8.654 Å, b = 6.624 Å, c = 4.627 Å
I ×4 at 0.1858 0.7500 0.0134
F ×4 at 0.0653 0.7500 0.3483
F ×8 at 0.6664 0.4554 0.4212
Volume 66.3 Å³ per formula unit, formation energy -124 kcal/mol

IF5
Space group C2/c (No. 15), 120 atoms in the conventional cell
Cell: a = 14.990 Å, b = 6.790 Å, c = 17.947 Å, β = 93.05 °
I ×8 at 0.2146 0.3168 0.8453
I ×8 at 0.1055 0.3099 0.5533
I ×4 at 0.5000 0.2419 0.7500
F ×8 at 0.1717 0.4765 0.9218
F ×8 at 0.2848 0.1791 0.9187
F ×8 at 0.2286 0.1039 0.7796
F ×4 at 0.0000 0.9908 0.2500
F ×8 at 0.1043 0.2133 0.1973
F ×8 at 0.0688 0.2150 0.3387
F ×8 at 0.0597 0.9168 0.0889
F ×8 at 0.0001 0.7055 0.9915
F ×8 at 0.1613 0.8699 0.9915
F ×8 at 0.1954 0.7500 0.1278
F ×8 at 0.0378 0.5831 0.1294
F ×8 at 0.1293 0.8443 0.3782
F ×8 at 0.1182 0.5977 0.2815
Volume 91.2 Å³ per formula unit, formation energy -216 kcal/mol